Crystal structures (computed, ±0.7 kcal/mol per atom)

LiNiC2O6
Space group P2_1 (No. 4), 20 atoms in the conventional cell
Cell: a = 4.778 Å, b = 7.575 Å, c = 6.207 Å, β = 105.23 °
Li ×2 at 0.6483 0.0477 0.6445; neighbours 4 O at 1.92–2.11 Å
Ni ×2 at 0.0024 0.0005 0.2454; neighbours 6 O at 1.87–2.11 Å
C ×2 at 0.1354 0.2596 0.1167; neighbours 3 O at 1.25–1.30 Å
C ×2 at 0.1433 0.2452 0.6104; neighbours 3 O at 1.26–1.30 Å
O ×2 at 0.2788 0.1147 0.1258; neighbours 1 C at 1.29 Å, 1 Ni at 1.89 Å
O ×2 at 0.2209 0.4082 0.0716; neighbours 1 C at 1.25 Å, 1 Li at 2.01 Å, 1 Ni at 2.10 Å
O ×2 at 0.1067 0.7337 0.8301; neighbours 1 C at 1.30 Å, 1 Ni at 1.87 Å
O ×2 at 0.2747 0.3956 0.6181; neighbours 1 C at 1.30 Å, 1 Ni at 1.92 Å, 1 Li at 2.11 Å
O ×2 at 0.2412 0.1030 0.5559; neighbours 1 C at 1.26 Å, 1 Li at 1.92 Å, 1 Ni at 2.11 Å
O ×2 at 0.0967 0.7566 0.3303; neighbours 1 C at 1.30 Å, 1 Ni at 1.94 Å, 1 Li at 1.98 Å
Volume 108.4 Å³ per formula unit, formation energy -341 kcal/mol

Li3Ni2C4O12
Space group P1 (No. 1), 21 atoms in the conventional cell
Cell: a = 5.182 Å, b = 6.241 Å, c = 8.103 Å, α = 86.34 °, β = 76.51 °, γ = 66.63 °
Li ×1 at 0.5223 0.9564 0.6825; neighbours 4 O at 1.86–2.20 Å
Li ×1 at 0.1843 0.0461 0.3276; neighbours 4 O at 1.91–2.10 Å
Li ×1 at 0.2565 0.5164 0.1482; neighbours 5 O at 1.97–2.22 Å
Ni ×1 at 0.8688 0.0065 0.0026; neighbours 6 O at 2.03–2.11 Å
Ni ×1 at 0.7534 0.4994 0.4944; neighbours 5 O at 1.97–2.07 Å
C ×1 at 0.2707 0.6029 0.7798; neighbours 3 O at 1.26–1.27 Å
C ×1 at 0.9366 0.1165 0.7094; neighbours 3 O at 1.27 Å
C ×1 at 0.7533 0.8894 0.2976; neighbours 3 O at 1.28–1.29 Å
C ×1 at 0.7228 0.4007 0.2191; neighbours 3 O at 1.27–1.31 Å
O ×1 at 0.1224 0.6535 0.9319; neighbours 1 C at 1.27 Å, 1 Li at 2.05 Å, 1 Ni at 2.10 Å
O ×1 at 0.7074 0.0893 0.7899; neighbours 1 C at 1.28 Å, 1 Li at 1.86 Å, 1 Ni at 2.04 Å
O ×1 at 0.5169 0.6065 0.7276; neighbours 1 C at 1.26 Å, 1 Ni at 1.99 Å, 1 Li at 2.20 Å
O ×1 at 0.1319 0.0762 0.7918; neighbours 1 C at 1.27 Å, 1 Li at 1.87 Å, 1 Ni at 2.06 Å
O ×1 at 0.1409 0.5513 0.6830; neighbours 1 C at 1.27 Å
O ×1 at 0.9700 0.1767 0.5538; neighbours 1 C at 1.28 Å, 1 Li at 1.94 Å, 1 Ni at 1.97 Å
O ×1 at 0.6860 0.8354 0.4522; neighbours 1 C at 1.28 Å, 1 Li at 1.93 Å, 1 Ni at 2.00 Å
O ×1 at 0.0063 0.8868 0.2294; neighbours 1 C at 1.29 Å, 2 Li at 1.91–2.21 Å, 1 Ni at 2.11 Å
O ×1 at 0.9691 0.3836 0.2466; neighbours 1 C at 1.31 Å, 2 Li at 1.97–2.10 Å, 1 Ni at 2.07 Å
O ×1 at 0.5057 0.4743 0.3460; neighbours 1 C at 1.28 Å, 1 Ni at 2.01 Å, 1 Li at 2.22 Å
O ×1 at 0.5755 0.9464 0.2010; neighbours 1 C at 1.28 Å, 1 Li at 1.91 Å, 1 Ni at 2.07 Å
O ×1 at 0.6914 0.3482 0.0787; neighbours 1 C at 1.27 Å, 1 Li at 2.03 Å, 1 Ni at 2.03 Å
Volume 233.8 Å³ per formula unit, formation energy -771 kcal/mol

Li2NiC2O6
Space group P2_1/c (No. 14), 44 atoms in the conventional cell
Cell: a = 7.531 Å, b = 9.445 Å, c = 8.854 Å, β = 125.11 °
Li ×4 at 0.3632 0.3790 0.5170; neighbours 4 O at 1.84–2.02 Å
Li ×4 at 0.8499 0.3142 0.6249; neighbours 4 O at 1.95–2.09 Å
Ni ×4 at 0.5306 0.8788 0.5764; neighbours 5 O at 1.97–2.03 Å
C ×4 at 0.4787 0.1162 0.7545; neighbours 3 O at 1.27–1.30 Å
C ×4 at 0.9223 0.0134 0.7346; neighbours 3 O at 1.26–1.29 Å
O ×4 at 0.4771 0.6767 0.5957; neighbours 1 C at 1.30 Å, 1 Ni at 1.98 Å, 2 Li at 2.02–2.09 Å
O ×4 at 0.5006 0.9822 0.7575; neighbours 1 C at 1.27 Å, 1 Li at 1.91 Å, 1 Ni at 2.00 Å
O ×4 at 0.4205 0.1902 0.6136; neighbours 1 C at 1.27 Å, 1 Li at 1.92 Å, 1 Ni at 2.03 Å
O ×4 at 0.8747 0.5273 0.6767; neighbours 1 C at 1.26 Å, 2 Li at 1.84–2.05 Å
O ×4 at 0.7907 0.1142 0.6328; neighbours 1 C at 1.29 Å, 1 Li at 1.95 Å, 1 Ni at 2.03 Å
O ×4 at 0.8488 0.8935 0.7479; neighbours 1 C at 1.29 Å, 1 Ni at 1.97 Å, 1 Li at 2.01 Å
Volume 128.8 Å³ per formula unit, formation energy -446 kcal/mol

Li3NiCPO7
Space group P2_1/m (No. 11), 26 atoms in the conventional cell
Cell: a = 4.876 Å, b = 6.310 Å, c = 8.270 Å, β = 95.59 °
Li ×2 at 0.7926 0.7500 0.8962; neighbours 4 O at 1.88–2.07 Å
Li ×4 at 0.7369 0.0152 0.2733; neighbours 5 O at 2.09–2.18 Å
Ni ×2 at 0.7906 0.2500 0.6682; neighbours 6 O at 1.99–2.19 Å
P ×2 at 0.7290 0.7500 0.5874; neighbours 4 O at 1.52–1.54 Å
C ×2 at 0.6809 0.2500 0.9588; neighbours 3 O at 1.28 Å
O ×2 at 0.1629 0.2500 0.5788; neighbours 1 P at 1.52 Å, 1 Ni at 2.03 Å, 2 Li at 2.10 Å
O ×2 at 0.9328 0.2500 0.9280; neighbours 1 C at 1.28 Å, 1 Li at 1.88 Å, 1 Ni at 2.19 Å
O ×2 at 0.5044 0.7500 0.1640; neighbours 1 C at 1.29 Å, 1 Ni at 2.09 Å, 2 Li at 2.17 Å
O ×2 at 0.4108 0.7500 0.5631; neighbours 1 P at 1.54 Å, 1 Ni at 2.06 Å, 2 Li at 2.18 Å
O ×2 at 0.6115 0.2500 0.1042; neighbours 1 C at 1.28 Å, 3 Li at 1.97–2.09 Å
O ×4 at 0.1665 0.4383 0.3057; neighbours 1 P at 1.54 Å, 1 Ni at 1.99 Å, 2 Li at 2.07–2.11 Å
Volume 126.6 Å³ per formula unit, formation energy -658 kcal/mol

Li3NiCPO7
Space group P2_1 (No. 4), 26 atoms in the conventional cell
Cell: a = 4.748 Å, b = 6.411 Å, c = 8.446 Å, β = 92.32 °
Li ×2 at 0.1549 0.4040 0.6142; neighbours 4 O at 1.95–2.07 Å
Li ×2 at 0.6755 0.4387 0.8125; neighbours 4 O at 1.92–1.99 Å
Li ×2 at 0.2634 0.7135 0.8584; neighbours 5 O at 1.97–2.18 Å
Ni ×2 at 0.6873 0.9992 0.7625; neighbours 5 O at 2.00–2.14 Å
P ×2 at 0.1868 0.2154 0.9293; neighbours 4 O at 1.52–1.55 Å
C ×2 at 0.3336 0.7813 0.5229; neighbours 3 O at 1.26–1.31 Å
O ×2 at 0.5768 0.8635 0.5548; neighbours 1 C at 1.29 Å, 1 Li at 1.97 Å, 1 Ni at 2.01 Å
O ×2 at 0.7564 0.2743 0.6257; neighbours 1 C at 1.31 Å, 2 Li at 1.95–2.07 Å, 1 Ni at 2.14 Å
O ×2 at 0.1802 0.7098 0.6276; neighbours 1 C at 1.26 Å, 2 Li at 1.97 Å
O ×2 at 0.3050 0.0207 0.8511; neighbours 1 P at 1.53 Å, 1 Li at 1.98 Å, 1 Ni at 2.00 Å
O ×2 at 0.2784 0.4057 0.8372; neighbours 1 P at 1.52 Å, 3 Li at 1.92–1.98 Å
O ×2 at 0.7200 0.7265 0.8927; neighbours 1 P at 1.55 Å, 2 Li at 1.97–2.18 Å, 1 Ni at 2.07 Å
O ×2 at 0.8620 0.1975 0.9226; neighbours 1 P at 1.55 Å, 2 Li at 1.97–1.99 Å, 1 Ni at 2.01 Å
Volume 128.4 Å³ per formula unit, formation energy -654 kcal/mol

Li3NiCPO7
Space group P1 (No. 1), 52 atoms in the conventional cell
Cell: a = 6.323 Å, b = 8.277 Å, c = 9.724 Å, α = 94.11 °, β = 91.21 °, γ = 92.81 °
Li ×1 at 0.7448 0.9007 0.3840; neighbours 4 O at 1.89–2.25 Å
Li ×1 at 0.7439 0.8983 0.8897; neighbours 4 O at 1.92–2.32 Å
Li ×1 at 0.5439 0.7133 0.1253; neighbours 5 O at 1.98–2.31 Å
Li ×1 at 0.9737 0.7268 0.6393; neighbours 5 O at 2.00–2.42 Å
Li ×1 at 0.4972 0.7346 0.6852; neighbours 5 O at 1.95–2.26 Å
Li ×1 at 0.2510 0.6342 0.8839; neighbours 5 O at 1.94–2.10 Å
Li ×1 at 0.4464 0.2905 0.3756; neighbours 4 O at 1.98–2.09 Å
Li ×1 at 0.0031 0.2686 0.3687; neighbours 5 O at 1.94–2.27 Å
Li ×1 at 0.4521 0.2854 0.8802; neighbours 4 O at 1.94–2.25 Å
Li ×1 at 0.0110 0.2675 0.8662; neighbours 5 O at 2.02–2.32 Å
Li ×1 at 0.2484 0.1171 0.1091; neighbours 4 O at 1.88–2.10 Å
Li ×1 at 0.2917 0.0846 0.6278; neighbours 3 O at 1.89–2.00 Å
Ni ×1 at 0.0320 0.7487 0.1046; neighbours 6 O at 1.96–2.22 Å
Ni ×1 at 0.2538 0.6680 0.4047; neighbours 6 O at 1.99–2.21 Å
Ni ×1 at 0.7555 0.3371 0.1031; neighbours 6 O at 1.99–2.20 Å
Ni ×1 at 0.7468 0.3342 0.5960; neighbours 6 O at 1.98–2.24 Å
P ×1 at 0.7591 0.5898 0.3527; neighbours 4 O at 1.52–1.57 Å
P ×1 at 0.7425 0.5803 0.8585; neighbours 4 O at 1.52–1.54 Å
P ×1 at 0.2473 0.4220 0.1434; neighbours 4 O at 1.53 Å
P ×1 at 0.2513 0.4092 0.6342; neighbours 4 O at 1.53–1.55 Å
C ×1 at 0.2426 0.9608 0.3509; neighbours 3 O at 1.27–1.30 Å
C ×1 at 0.2306 0.9536 0.8642; neighbours 3 O at 1.27–1.29 Å
C ×1 at 0.7644 0.0418 0.1440; neighbours 3 O at 1.27–1.30 Å
C ×1 at 0.7589 0.0419 0.6511; neighbours 3 O at 1.28 Å
O ×1 at 0.2709 0.9286 0.4759; neighbours 1 C at 1.27 Å, 1 Li at 1.89 Å, 1 Ni at 2.21 Å
O ×1 at 0.7818 0.8913 0.1700; neighbours 1 C at 1.30 Å, 2 Li at 2.07–2.10 Å, 1 Ni at 2.10 Å
O ×1 at 0.2054 0.9271 0.9924; neighbours 1 C at 1.29 Å, 1 Li at 1.88 Å, 1 Ni at 2.17 Å
O ×1 at 0.2209 0.8356 0.2623; neighbours 1 C at 1.30 Å, 2 Ni at 1.99–2.04 Å
O ×1 at 0.7515 0.8965 0.6900; neighbours 1 C at 1.29 Å, 3 Li at 1.94–2.08 Å
O ×1 at 0.2354 0.8395 0.7697; neighbours 1 C at 1.27 Å, 3 Li at 2.07–2.19 Å
O ×1 at 0.9369 0.6894 0.4343; neighbours 1 P at 1.53 Å, 2 Li at 2.00–2.25 Å, 1 Ni at 2.04 Å
O ×1 at 0.5652 0.6944 0.3609; neighbours 1 P at 1.54 Å, 2 Li at 2.00–2.31 Å, 1 Ni at 2.03 Å
O ×1 at 0.9434 0.6742 0.9157; neighbours 1 P at 1.53 Å, 1 Ni at 1.96 Å, 2 Li at 2.02–2.32 Å
O ×1 at 0.5620 0.6921 0.8953; neighbours 1 P at 1.54 Å, 4 Li at 2.00–2.24 Å
O ×1 at 0.2709 0.5883 0.0854; neighbours 1 P at 1.53 Å, 2 Li at 1.98–2.03 Å, 1 Ni at 2.06 Å
O ×1 at 0.8156 0.5696 0.1965; neighbours 1 P at 1.57 Å, 2 Ni at 2.08–2.22 Å, 1 Li at 2.26 Å
O ×1 at 0.2903 0.5818 0.5892; neighbours 1 P at 1.53 Å, 2 Li at 1.95–2.42 Å, 1 Ni at 1.99 Å
O ×1 at 0.7570 0.5575 0.7005; neighbours 1 P at 1.54 Å, 2 Li at 2.04–2.26 Å, 1 Ni at 2.04 Å
O ×1 at 0.2216 0.4407 0.3009; neighbours 1 P at 1.54 Å, 1 Ni at 2.07 Å, 2 Li at 2.09 Å
O ×1 at 0.7172 0.4215 0.4033; neighbours 1 P at 1.52 Å, 2 Li at 1.98–2.27 Å, 1 Ni at 2.06 Å
O ×1 at 0.2360 0.4183 0.7912; neighbours 1 P at 1.53 Å, 3 Li at 1.94–2.03 Å
O ×1 at 0.7152 0.4143 0.9156; neighbours 1 P at 1.52 Å, 2 Li at 1.94–2.32 Å, 1 Ni at 1.99 Å
O ×1 at 0.0641 0.3144 0.0744; neighbours 1 P at 1.54 Å, 1 Ni at 1.99 Å, 2 Li at 2.05–2.10 Å
O ×1 at 0.4392 0.3195 0.1110; neighbours 1 P at 1.54 Å, 1 Ni at 2.00 Å, 2 Li at 2.01–2.25 Å
O ×1 at 0.4302 0.2973 0.5882; neighbours 1 P at 1.55 Å, 2 Li at 1.99–2.07 Å, 1 Ni at 2.01 Å
O ×1 at 0.0541 0.3237 0.5638; neighbours 1 P at 1.53 Å, 1 Li at 1.94 Å, 1 Ni at 1.98 Å
O ×1 at 0.7767 0.1527 0.2425; neighbours 1 C at 1.28 Å, 1 Li at 2.02 Å, 1 Ni at 2.12 Å
O ×1 at 0.2408 0.1038 0.3109; neighbours 1 C at 1.27 Å, 3 Li at 1.97–2.14 Å
O ×1 at 0.7763 0.1639 0.7409; neighbours 1 C at 1.29 Å, 1 Li at 2.02 Å, 1 Ni at 2.07 Å
O ×1 at 0.7317 0.0813 0.0214; neighbours 1 C at 1.27 Å, 1 Li at 1.92 Å, 1 Ni at 2.20 Å
O ×1 at 0.2535 0.1020 0.8316; neighbours 1 C at 1.29 Å, 3 Li at 1.95–2.12 Å
O ×1 at 0.7440 0.0714 0.5240; neighbours 1 C at 1.28 Å, 1 Li at 1.89 Å, 1 Ni at 2.24 Å
Volume 126.7 Å³ per formula unit, formation energy -655 kcal/mol

Li3NiCPO7
Space group P2_1/c (No. 14), 52 atoms in the conventional cell
Cell: a = 8.386 Å, b = 6.267 Å, c = 9.383 Å, β = 92.73 °
Li ×4 at 0.8909 0.7377 0.3811; neighbours 4 O at 1.90–2.14 Å
Li ×4 at 0.7167 0.9875 0.1281; neighbours 5 O at 1.92–2.41 Å
Li ×4 at 0.6291 0.2560 0.3878; neighbours 5 O at 1.97–2.06 Å
Ni ×4 at 0.7490 0.4844 0.1111; neighbours 6 O at 2.02–2.21 Å
P ×4 at 0.5920 0.7421 0.3592; neighbours 4 O at 1.52–1.55 Å
C ×4 at 0.9461 0.2347 0.3685; neighbours 3 O at 1.26–1.31 Å
O ×4 at 0.9215 0.2168 0.5020; neighbours 1 C at 1.28 Å, 1 Li at 1.90 Å, 1 Ni at 2.21 Å
O ×4 at 0.9074 0.7207 0.1722; neighbours 1 C at 1.31 Å, 2 Li at 1.97–2.34 Å, 1 Ni at 2.05 Å
O ×4 at 0.8339 0.2669 0.2760; neighbours 1 C at 1.26 Å, 2 Li at 2.06–2.41 Å, 1 Ni at 2.16 Å
O ×4 at 0.6888 0.9420 0.4047; neighbours 1 P at 1.54 Å, 1 Ni at 2.03 Å, 2 Li at 2.03–2.14 Å
O ×4 at 0.6847 0.5573 0.4267; neighbours 1 P at 1.52 Å, 3 Li at 1.92–2.13 Å
O ×4 at 0.5816 0.2534 0.0981; neighbours 1 P at 1.53 Å, 1 Ni at 2.02 Å, 2 Li at 2.03 Å
O ×4 at 0.5934 0.7218 0.1949; neighbours 1 P at 1.55 Å, 2 Li at 2.00–2.07 Å, 1 Ni at 2.15 Å
Volume 123.1 Å³ per formula unit, formation energy -647 kcal/mol

Li12NiV3C4P4O28
Space group Pm (No. 6), 52 atoms in the conventional cell
Cell: a = 8.353 Å, b = 6.438 Å, c = 9.757 Å, β = 96.19 °
Li ×1 at 0.8959 0.5000 0.4004; neighbours 4 O at 1.88–2.09 Å
Li ×1 at 0.8962 0.5000 0.8984; neighbours 4 O at 1.87–2.07 Å
Li ×2 at 0.7224 0.7277 0.1331; neighbours 5 O at 2.08–2.22 Å
Li ×2 at 0.7253 0.7288 0.6336; neighbours 5 O at 2.08–2.20 Å
Li ×2 at 0.2741 0.2311 0.3701; neighbours 5 O at 2.08–2.22 Å
Li ×2 at 0.2770 0.2291 0.8648; neighbours 5 O at 2.09–2.19 Å
Li ×1 at 0.1032 0.0000 0.0999; neighbours 4 O at 1.87–2.07 Å
Li ×1 at 0.1034 0.0000 0.5998; neighbours 4 O at 1.87–2.09 Å
V ×1 at 0.6728 0.0000 0.3956; neighbours 6 O at 2.05–2.18 Å
V ×1 at 0.6739 0.0000 0.8951; neighbours 6 O at 2.05–2.18 Å
V ×1 at 0.3246 0.5000 0.1053; neighbours 6 O at 2.05–2.18 Å
Ni ×1 at 0.3311 0.5000 0.6043; neighbours 6 O at 2.03–2.19 Å
P ×1 at 0.5886 0.5000 0.3675; neighbours 4 O at 1.52–1.54 Å
P ×1 at 0.5898 0.5000 0.8645; neighbours 4 O at 1.52–1.55 Å
P ×1 at 0.4081 0.0000 0.1350; neighbours 4 O at 1.52–1.54 Å
P ×1 at 0.4095 0.0000 0.6353; neighbours 4 O at 1.52–1.54 Å
C ×1 at 0.9622 0.0000 0.3344; neighbours 3 O at 1.28 Å
C ×1 at 0.9632 0.0000 0.8339; neighbours 3 O at 1.28–1.29 Å
C ×1 at 0.0351 0.5000 0.1652; neighbours 3 O at 1.28 Å
C ×1 at 0.0440 0.5000 0.6628; neighbours 3 O at 1.28 Å
O ×1 at 0.9309 0.0000 0.4602; neighbours 1 C at 1.28 Å, 1 Li at 1.87 Å, 1 V at 2.18 Å
O ×1 at 0.8909 0.5000 0.1979; neighbours 1 C at 1.28 Å, 3 Li at 1.97–2.08 Å
O ×1 at 0.9319 0.0000 0.9597; neighbours 1 C at 1.28 Å, 1 Li at 1.87 Å, 1 V at 2.18 Å
O ×1 at 0.8402 0.0000 0.2410; neighbours 1 C at 1.29 Å, 1 V at 2.16 Å, 2 Li at 2.22 Å
O ×1 at 0.9003 0.5000 0.6978; neighbours 1 C at 1.28 Å, 3 Li at 1.96–2.12 Å
O ×1 at 0.8411 0.0000 0.7406; neighbours 1 C at 1.29 Å, 1 V at 2.16 Å, 2 Li at 2.20 Å
O ×2 at 0.6945 0.6843 0.4210; neighbours 1 P at 1.54 Å, 1 V at 2.05 Å, 2 Li at 2.08 Å
O ×2 at 0.6964 0.6842 0.9171; neighbours 1 P at 1.54 Å, 1 V at 2.05 Å, 2 Li at 2.07–2.11 Å
O ×1 at 0.5736 0.0000 0.0834; neighbours 1 P at 1.52 Å, 1 V at 2.10 Å, 2 Li at 2.17 Å
O ×1 at 0.5658 0.5000 0.2083; neighbours 1 P at 1.54 Å, 2 Li at 2.15 Å, 1 V at 2.15 Å
O ×1 at 0.5750 0.0000 0.5843; neighbours 1 P at 1.52 Å, 1 V at 2.09 Å, 2 Li at 2.17 Å
O ×1 at 0.5643 0.5000 0.7052; neighbours 1 P at 1.55 Å, 1 Ni at 2.09 Å, 2 Li at 2.16 Å
O ×1 at 0.4311 0.0000 0.2941; neighbours 1 P at 1.54 Å, 1 V at 2.15 Å, 2 Li at 2.17 Å
O ×1 at 0.4228 0.5000 0.4189; neighbours 1 P at 1.52 Å, 1 Ni at 2.04 Å, 2 Li at 2.15 Å
O ×1 at 0.4319 0.0000 0.7946; neighbours 1 P at 1.54 Å, 2 Li at 2.12 Å, 1 V at 2.15 Å
O ×1 at 0.4263 0.5000 0.9186; neighbours 1 P at 1.52 Å, 1 V at 2.09 Å, 2 Li at 2.18 Å
O ×2 at 0.3028 0.8156 0.0808; neighbours 1 P at 1.54 Å, 1 V at 2.05 Å, 2 Li at 2.07–2.11 Å
O ×2 at 0.3053 0.1871 0.5822; neighbours 1 P at 1.54 Å, 1 Ni at 2.03 Å, 2 Li at 2.08–2.09 Å
O ×1 at 0.1569 0.5000 0.2585; neighbours 1 C at 1.29 Å, 1 V at 2.16 Å, 2 Li at 2.22 Å
O ×1 at 0.1063 0.0000 0.3020; neighbours 1 C at 1.28 Å, 3 Li at 1.97–2.10 Å
O ×1 at 0.1676 0.5000 0.7548; neighbours 1 C at 1.29 Å, 1 Ni at 2.11 Å, 2 Li at 2.19 Å
O ×1 at 0.0664 0.5000 0.0394; neighbours 1 C at 1.28 Å, 1 Li at 1.87 Å, 1 V at 2.18 Å
O ×1 at 0.1071 0.0000 0.8012; neighbours 1 C at 1.28 Å, 3 Li at 1.96–2.09 Å
O ×1 at 0.0726 0.5000 0.5367; neighbours 1 C at 1.28 Å, 1 Li at 1.88 Å, 1 Ni at 2.19 Å
Volume 521.6 Å³ per formula unit, formation energy -2748 kcal/mol